## Relaxed crystal structures (calculated, ±0.03 eV per atom)

Li4Ni7P6O24
Space group Cm (No. 8), 82 atoms in the conventional cell
Cell: a = 10.639 Å, b = 13.582 Å, c = 6.342 Å, β = 105.62 °
Li ×2 at 0.1694 0.0000 0.4513
Li ×4 at 0.5122 0.1118 0.5022
Li ×2 at 0.8574 0.0000 0.5555
Ni ×4 at 0.3401 0.3109 0.1848
Ni ×4 at 0.5115 0.1298 0.0021
Ni ×2 at 0.0115 0.0000 0.0021
Ni ×4 at 0.6826 0.3110 0.8185
P ×4 at 0.4160 0.3089 0.7132
P ×2 at 0.3260 0.0000 0.0762
P ×2 at 0.6970 0.0000 0.9270
P ×4 at 0.6069 0.3090 0.2903
O ×4 at 0.3269 0.0909 0.9290
O ×2 at 0.2103 0.0000 0.1708
O ×4 at 0.3281 0.7096 0.8640
O ×4 at 0.5180 0.6074 0.7887
O ×4 at 0.5049 0.2153 0.7293
O ×2 at 0.4592 0.0000 0.2511
O ×2 at 0.5642 0.0000 0.7513
O ×4 at 0.5046 0.6075 0.2142
O ×4 at 0.5184 0.2153 0.2749
O ×4 at 0.1882 0.8397 0.5151
O ×2 at 0.8130 0.0000 0.8333
O ×4 at 0.6947 0.2905 0.1393
O ×4 at 0.6959 0.0909 0.0740
O ×4 at 0.8347 0.1607 0.4882
Volume 441.3 Å³ per formula unit, formation energy -88.72 eV per formula unit

---

LiNiP3O9
Space group P-1 (No. 2), 28 atoms in the conventional cell
Cell: a = 6.378 Å, b = 6.745 Å, c = 7.146 Å, α = 102.45 °, β = 92.71 °, γ = 90.97 °
Li ×2 at 0.8578 0.4116 0.1684
Ni ×2 at 0.8556 0.9091 0.1368
P ×2 at 0.8610 0.7770 0.5448
P ×2 at 0.6558 0.1084 0.7829
P ×2 at 0.6518 0.5535 0.7936
O ×2 at 0.9472 0.1884 0.3231
O ×2 at 0.8874 0.7228 0.3340
O ×2 at 0.8288 0.6295 0.9394
O ×2 at 0.8317 0.0979 0.9307
O ×2 at 0.7199 0.9709 0.5848
O ×2 at 0.7133 0.6064 0.5940
O ×2 at 0.6698 0.3164 0.7220
O ×2 at 0.5632 0.3900 0.1617
O ×2 at 0.5571 0.9478 0.1780
Volume 149.9 Å³ per formula unit, formation energy -32.92 eV per formula unit

---

LiNiPO4
Space group P6_1 (No. 169), 168 atoms in the conventional cell
Cell: a = 9.713 Å, c = 22.587 Å
Li ×6 at 0.8511 0.9039 0.5392
Li ×6 at 0.5726 0.5435 0.8808
Li ×6 at 0.5568 0.5149 0.0201
Li ×6 at 0.4315 0.3705 0.6769
Ni ×6 at 0.8489 0.8086 0.0974
Ni ×6 at 0.7233 0.5483 0.7635
Ni ×6 at 0.7167 0.6383 0.4388
Ni ×6 at 0.6250 0.2864 0.5827
P ×6 at 0.7153 0.6232 0.6295
P ×6 at 0.7245 0.6994 0.3057
P ×6 at 0.8451 0.6782 0.9645
P ×6 at 0.7154 0.4461 0.1209
O ×6 at 0.8966 0.8180 0.9213
O ×6 at 0.8752 0.8639 0.3152
O ×6 at 0.6233 0.5682 0.6883
O ×6 at 0.9489 0.7221 0.7718
O ×6 at 0.7784 0.7104 0.0210
O ×6 at 0.6289 0.6428 0.3625
O ×6 at 0.8864 0.6642 0.6455
O ×6 at 0.7355 0.6063 0.1403
O ×6 at 0.6360 0.4920 0.5827
O ×6 at 0.9063 0.6189 0.4242
O ×6 at 0.9801 0.6449 0.9778
O ×6 at 0.7049 0.5257 0.9380
O ×6 at 0.7849 0.5873 0.2856
O ×6 at 0.5405 0.4205 0.4518
O ×6 at 0.7595 0.3750 0.7293
O ×6 at 0.7089 0.3918 0.8329
Volume 76.9 Å³ per formula unit, formation energy -15.46 eV per formula unit

---

LiNiP2O7
Space group P1 (No. 1), 44 atoms in the conventional cell
Cell: a = 6.121 Å, b = 8.835 Å, c = 10.382 Å, α = 66.25 °, β = 85.79 °, γ = 73.42 °
Li ×1 at 0.2179 0.0058 0.4970
Li ×1 at 0.9942 0.9937 0.0096
Li ×1 at 0.7651 0.9868 0.5190
Li ×1 at 0.4950 0.4957 0.0065
Ni ×1 at 0.3629 0.4739 0.7588
Ni ×1 at 0.6201 0.5187 0.2568
Ni ×1 at 0.2807 0.0986 0.7811
Ni ×1 at 0.7026 0.8939 0.2350
P ×1 at 0.0975 0.5638 0.3051
P ×1 at 0.4105 0.3022 0.5371
P ×1 at 0.5726 0.6902 0.4787
P ×1 at 0.8844 0.1907 0.2198
P ×1 at 0.8856 0.4286 0.7109
P ×1 at 0.2937 0.1824 0.0604
P ×1 at 0.6899 0.8102 0.9555
P ×1 at 0.0991 0.8018 0.7961
O ×1 at 0.6126 0.3468 0.4600
O ×1 at 0.9655 0.0982 0.3697
O ×1 at 0.0484 0.5064 0.7494
O ×1 at 0.1859 0.4487 0.4648
O ×1 at 0.6688 0.3427 0.1915
O ×1 at 0.9183 0.7208 0.8980
O ×1 at 0.4136 0.2903 0.6942
O ×1 at 0.6758 0.4430 0.7972
O ×1 at 0.9346 0.4863 0.2663
O ×1 at 0.0651 0.2717 0.1178
O ×1 at 0.5853 0.6697 0.0421
O ×1 at 0.7544 0.8947 0.0419
O ×1 at 0.2296 0.0972 0.9744
O ×1 at 0.6061 0.8621 0.4557
O ×1 at 0.4207 0.0503 0.1993
O ×1 at 0.9921 0.7447 0.2991
O ×1 at 0.7968 0.5434 0.5512
O ×1 at 0.3072 0.5498 0.2187
O ×1 at 0.3145 0.6498 0.8240
O ×1 at 0.1460 0.9183 0.8611
O ×1 at 0.0177 0.8947 0.6462
O ×1 at 0.3979 0.3228 0.9735
O ×1 at 0.3702 0.6458 0.5557
O ×1 at 0.9911 0.2477 0.7170
O ×1 at 0.5629 0.9427 0.8168
O ×1 at 0.5695 0.7024 0.3216
O ×1 at 0.8379 0.0737 0.1551
O ×1 at 0.3773 0.1302 0.5604
Volume 123.0 Å³ per formula unit, formation energy -23.58 eV per formula unit

---

LiNiP4O12
Space group C2/c (No. 15), 72 atoms in the conventional cell
Cell: a = 11.220 Å, b = 8.148 Å, c = 9.744 Å, β = 116.36 °
Li ×4 at 0.0000 0.0432 0.7500
Ni ×4 at 0.2500 0.7500 0.5000
P ×8 at 0.1922 0.4937 0.6949
P ×8 at 0.5083 0.2367 0.9727
O ×8 at 0.5287 0.3842 0.9032
O ×8 at 0.4386 0.0964 0.8475
O ×8 at 0.2114 0.9023 0.3381
O ×8 at 0.7574 0.4341 0.6473
O ×8 at 0.8521 0.3459 0.9235
O ×8 at 0.9347 0.2597 0.5723
Volume 199.5 Å³ per formula unit, formation energy -40.22 eV per formula unit

---

LiNiPO4
Space group Pna2_1 (No. 33), 28 atoms in the conventional cell
Cell: a = 9.679 Å, b = 4.811 Å, c = 6.976 Å
Li ×4 at 0.1531 0.2997 0.2872
Ni ×4 at 0.1475 0.2918 0.7872
P ×4 at 0.4042 0.3067 0.0366
O ×4 at 0.4410 0.7632 0.5381
O ×4 at 0.6204 0.3774 0.5358
O ×4 at 0.1612 0.6884 0.3531
O ×4 at 0.8393 0.3129 0.2201
Volume 81.2 Å³ per formula unit, formation energy -15.64 eV per formula unit